Crystal structure (computed, ±3 kJ/mol per atom)

### AlWO3
Space group Pnma (No. 62), 20 atoms in the conventional cell
Cell: a = 5.760 Å, b = 8.305 Å, c = 4.852 Å
Al ×4 at 0.1475 0.2500 0.4591; neighbours 4 O at 1.72–1.87 Å
W ×4 at 0.5000 0.0000 0.5000; neighbours 6 O at 2.07–2.26 Å
O ×8 at 0.3184 0.9208 0.1565; neighbours 1 Al at 1.72 Å, 2 W at 2.07–2.09 Å
O ×4 at 0.5492 0.7500 0.6759; neighbours 2 Al at 1.78–1.87 Å, 2 W at 2.26 Å
Volume 58.0 Å³ per formula unit, formation energy -996 kJ/mol